Relaxed crystal structure (computed, ±0.03 eV/atom)

C2N2SeS2
Space group Pnma (No. 62), 28 atoms in the conventional cell
Cell: a = 9.676 Å, b = 12.775 Å, c = 4.361 Å
C ×8 at 0.1923 0.3924 0.5068; neighbours 1 N at 1.16 Å, 1 S at 1.69 Å
Se ×4 at 0.5509 0.7500 0.0029; neighbours 2 S at 2.22 Å
S ×8 at 0.5514 0.3838 0.7651; neighbours 1 C at 1.69 Å, 1 Se at 2.22 Å
N ×8 at 0.7092 0.8994 0.6448; neighbours 1 C at 1.16 Å
Volume 134.8 Å³ per formula unit, formation energy 0.424 eV/atom